Isostructural LPt3O4, L = Li, Na and K, Pm-3n (No. 223) (computed, from a machine-learned potential, ±0.7 kcal/mol per atom)

- LiPt3O4: a 5.635 Å, L–O distance 2.44 Å, formation energy from the elements -155 kcal/mol
- NaPt3O4: a 5.665 Å, L–O distance 2.45 Å, formation energy from the elements -156 kcal/mol
- KPt3O4: a 5.755 Å, L–O distance 2.49 Å, formation energy from the elements -135 kcal/mol